Reaction energies between solids at 0 K (calculated, machine-learned potential)

3 ZnSe + La2S3 -> 3 ZnS + La2Se3   19 ± 30 kJ/mol
2 CsBr + CdS -> Cs2S + CdBr2   288 ± 13 kJ/mol

Bond lengths by coordination number

- Zn(II)–Se: neighbours 4, average length, median 2.47 Å, average length, middle 80% 2.45–2.50 Å, crystals 31, example Na4Zn3Se5
- Cd(II)–Se: neighbours 4, average length, median 2.63 Å, average length, middle 80% 2.59–2.76 Å, crystals 29, example ZnCdSe2
- Hg(II)–Se: neighbours 4, average length, median 2.64 Å, average length, middle 80% 2.63–2.68 Å, crystals 21, example Rb6HgSe4

Polymorphs of ZnAl2Se2S2 (±1.1 kcal/mol)

a) Pm, 157.4 Å³ per formula unit, relative energy 8.7 kcal/mol
   Al: 1 S at 2.17 Å, 3 Se at 2.40–2.45 Å
   Al: 3 S at 2.17–2.30 Å, 1 Se at 2.48 Å
   Zn: 1 S at 2.32 Å, 3 Se at 2.42–2.47 Å
   Se: 2 Al at 2.45–2.48 Å, 2 Zn at 2.47 Å
   Se: 2 Al at 2.40 Å, 1 Zn at 2.42 Å
   S: 2 Al at 2.30 Å, 1 Zn at 2.32 Å
   S: 2 Al at 2.17 Å
b) C2, 153.9 Å³ per formula unit, relative energy 0.0 kcal/mol
   Al: 2 S at 2.26 Å, 2 Se at 2.38 Å
   Al: 2 S at 2.26 Å, 2 Se at 2.37 Å
   Zn: 2 S at 2.36 Å, 2 Se at 2.45 Å
   Se: 2 Al at 2.37 Å, 1 Zn at 2.45 Å
   S: 2 Al at 2.26 Å, 1 Zn at 2.36 Å

Polymorphs of ZnSe (±0.3 kcal/mol)

A) P4/nmm, 44.1 Å³ per formula unit, energy above the lowest 9.1 kcal/mol
   Zn: 4 Se at 2.51 Å
   Se: 4 Zn at 2.51 Å

B) F-43m, 45.1 Å³ per formula unit, energy above the lowest 0.0 kcal/mol
   Zn: 4 Se at 2.45 Å
   Se: 4 Zn at 2.45 Å

C) P6_3mc, 45.1 Å³ per formula unit, energy above the lowest 0.2 kcal/mol
   Zn: 4 Se at 2.45 Å
   Se: 4 Zn at 2.45 Å

Lowest-energy products of mixtures of solids, 0 K

ZnSe + Pb: no products of lower energy found
ReF7 + HgF2: no products of lower energy found
IrSe2 + MgSe: no products of lower energy found
PbCl2 + Os: no products of lower energy found

Polymorphs of Na2ZnSe2 (±3 kJ/mol)

1) P2_1/c, 118.3 Å³ per formula unit, energy above the lowest 0.0 kJ/mol
   Na: 6 Se at 2.88–3.64 Å
   Na: 5 Se at 2.89–3.51 Å
   Zn: 4 Se at 2.40–2.52 Å
   Se: 3 Zn at 2.46–2.52 Å, 5 Na at 2.90–3.64 Å
   Se: 1 Zn at 2.40 Å, 6 Na at 2.88–2.96 Å

2) Ibam, 116.3 Å³ per formula unit, energy above the lowest 0.3 kJ/mol
   Na: 6 Se at 2.88–3.69 Å
   Zn: 4 Se at 2.48 Å
   Se: 2 Zn at 2.48 Å, 6 Na at 2.88–3.69 Å